Relaxed crystal structures (calculated, ±1.2 kcal/mol per atom)

### LuCdHg2
Space group Fm-3m (No. 225), 16 atoms in the conventional cell
Cell: a = 6.975 Å
Lu ×4 at 0.5000 0.5000 0.0000; neighbours 8 Hg at 3.02 Å, 6 Cd at 3.49 Å
Cd ×4 at 0.0000 0.5000 0.0000; neighbours 8 Hg at 3.02 Å, 6 Lu at 3.49 Å
Hg ×8 at 0.2500 0.7500 0.7500; neighbours 4 Cd at 3.02 Å, 4 Lu at 3.02 Å
Volume 84.8 Å³ per formula unit, formation energy -40 kcal/mol

### MgCdHg2
Space group Imm2 (No. 44), 8 atoms in the conventional cell
Cell: a = 3.334 Å, b = 9.068 Å, c = 5.629 Å
Mg ×2 at 0.0000 0.5000 0.8334; neighbours 6 Hg at 2.91–3.01 Å, 4 Cd at 3.21–3.33 Å, 2 Mg at 3.33 Å
Cd ×2 at 0.5000 0.5000 0.3204; neighbours 6 Hg at 2.96–2.98 Å, 4 Mg at 3.21–3.33 Å, 2 Cd at 3.33 Å
Hg ×4 at 0.5000 0.2571 0.6725; neighbours 3 Mg at 2.91–3.01 Å, 3 Cd at 2.96–2.98 Å, 4 Hg at 3.27 Å
Volume 85.1 Å³ per formula unit, formation energy -12 kcal/mol

### NaCdHg2
Space group Fm-3m (No. 225), 16 atoms in the conventional cell
Cell: a = 7.036 Å
Na ×4 at 0.0000 0.0000 0.0000; neighbours 8 Hg at 3.05 Å, 6 Cd at 3.52 Å
Cd ×4 at 0.0000 0.5000 0.0000; neighbours 8 Hg at 3.05 Å, 6 Na at 3.52 Å
Hg ×8 at 0.2500 0.7500 0.7500; neighbours 4 Cd at 3.05 Å, 4 Na at 3.05 Å
Volume 87.1 Å³ per formula unit, formation energy -18 kcal/mol

### Nd2CdHg
Space group Fm-3m (No. 225), 16 atoms in the conventional cell
Cell: a = 7.548 Å
Nd ×8 at 0.7500 0.2500 0.7500; neighbours 4 Hg at 3.27 Å, 4 Cd at 3.27 Å, 6 Nd at 3.77 Å
Cd ×4 at 0.0000 0.0000 0.0000; neighbours 8 Nd at 3.27 Å
Hg ×4 at 0.0000 0.0000 0.5000; neighbours 8 Nd at 3.27 Å
Volume 107.5 Å³ per formula unit, formation energy -45 kcal/mol